Crystal structures (computed, from a machine-learned potential, ±0.03 eV/atom)

Mg2IrWO6
Space group P2_1/c (No. 14), 20 atoms in the conventional cell
Cell: a = 5.160 Å, b = 5.299 Å, c = 9.091 Å, β = 124.23 °
Mg ×4 at 0.7676 0.9603 0.2607; neighbours 6 O at 2.02–2.56 Å
Ir ×2 at 0.0000 0.5000 0.5000; neighbours 6 O at 2.03–2.08 Å
W ×2 at 0.5000 0.5000 0.0000; neighbours 6 O at 1.91–2.01 Å
O ×4 at 0.1295 0.4067 0.7555; neighbours 1 W at 2.01 Å, 2 Mg at 2.02–2.04 Å, 1 Ir at 2.08 Å
O ×4 at 0.4133 0.1865 0.0817; neighbours 1 W at 1.97 Å, 2 Mg at 2.02–2.56 Å, 1 Ir at 2.07 Å
O ×4 at 0.7660 0.1694 0.4478; neighbours 1 W at 1.91 Å, 1 Ir at 2.03 Å, 2 Mg at 2.03–2.47 Å
Volume 102.8 Å³ per formula unit, formation energy -2.075 eV/atom

KSe
Space group P-62m (No. 189), 12 atoms in the conventional cell
Cell: a = 8.815 Å, c = 5.988 Å
K ×3 at 0.6486 0.0000 0.5000; neighbours 6 Se at 3.32–3.37 Å
K ×3 at 0.3143 0.0000 0.0000; neighbours 6 Se at 3.26–3.30 Å
Se ×2 at 0.0000 0.0000 0.7005; neighbours 1 Se at 2.40 Å, 6 K at 3.30–3.32 Å
Se ×4 at 0.3333 0.6667 0.7982; neighbours 1 Se at 2.42 Å, 6 K at 3.26–3.37 Å
Volume 67.2 Å³ per formula unit, formation energy -1.119 eV/atom